# Mg6CeW polymorphs (computed, ±7 meV/atom)

a) Amm2, 175.0 Å³ per formula unit, relative energy 13 meV/atom; a = 5.116 Å, b = 5.838 Å, c = 11.721 Å
   Ce (0.000, 0.000, 0.178): 2 W at 2.92 Å, 14 Mg at 3.17–4.14 Å
   Mg (0.000, 0.250, 0.426): 8 Mg at 2.92–3.28 Å, 2 W at 3.16–3.39 Å, 2 Ce at 3.25–3.29 Å
   Mg (0.500, 0.739, 0.081): 7 Mg at 2.79–3.38 Å, 2 W at 3.08 Å, 2 Ce at 3.19 Å
   Mg (0.500, 0.000, 0.338): 10 Mg at 2.95–3.38 Å, 2 Ce at 3.17 Å
   Mg (0.500, 0.500, 0.302): 8 Mg at 2.95–3.28 Å, 2 W at 3.02 Å, 4 Ce at 4.14 Å
   W (0.000, 0.500, 0.165): 2 Ce at 2.92 Å, 10 Mg at 3.02–3.39 Å

b) Amm2, 175.4 Å³ per formula unit, relative energy 0 meV/atom; a = 4.921 Å, b = 6.259 Å, c = 11.390 Å
   Ce (0.000, 0.500, 0.298): 2 W at 2.74 Å, 14 Mg at 3.02–4.21 Å, 2 Ce at 4.92 Å
   Mg (0.000, 0.746, 0.070): 8 Mg at 2.95–3.41 Å, 2 Ce at 3.02–3.48 Å, 2 W at 3.22 Å
   Mg (0.000, 0.000, 0.336): 10 Mg at 3.05–3.41 Å, 2 Ce at 3.16 Å
   Mg (0.500, 0.249, 0.428): 8 Mg at 2.95–3.26 Å, 2 W at 3.11–3.39 Å, 2 Ce at 3.27 Å
   Mg (0.500, 0.000, 0.177): 10 Mg at 3.05–3.26 Å, 2 W at 3.13 Å, 4 Ce at 4.21 Å
   W (0.500, 0.500, 0.193): 2 Ce at 2.74 Å, 10 Mg at 3.11–3.39 Å